Crystal structures of AgC2N3 (computed, ±0.9 kcal/mol)

A) P3_121, 82.8 Å³ per formula unit, relative energy 0.0 kcal/mol; a = 3.508 Å, c = 23.298 Å
   Ag: 2 N at 2.08 Å
   C: 2 N at 1.17–1.29 Å
   N: 1 to 2 C at 1.17–1.29 Å, 0 to 1 Ag at 2.08 Å
B) Pnma, 85.3 Å³ per formula unit, relative energy 0.4 kcal/mol; a = 16.173 Å, b = 3.533 Å, c = 5.975 Å
   Ag: 4 N at 2.12–2.81 Å
   C: 2 N at 1.17–1.30 Å
   N: 1 to 2 C at 1.17–1.30 Å, 1 to 2 Ag at 2.12–2.81 Å
C) Pnma, 81.0 Å³ per formula unit, relative energy 118.8 kcal/mol; a = 17.505 Å, b = 2.686 Å, c = 6.894 Å
   Ag: 2 C at 2.06 Å, 3 N at 2.15–2.63 Å, 2 Ag at 2.69 Å
   C: 1 to 3 C at 1.33–1.54 Å, 0 to 2 Ag at 2.06 Å
   N: 0 to 1 N at 1.10 Å, 0 to 3 Ag at 2.15–2.63 Å
D) P3_121, 85.6 Å³ per formula unit, relative energy 83.5 kcal/mol; a = 3.508 Å, c = 24.112 Å
   Ag: 2 C at 2.05 Å, 6 Ag at 3.51 Å
   C: 1 N at 1.16 Å, 1 Ag at 2.05 Å
   N: 0 to 1 C at 1.16 Å, 1 to 2 N at 1.32 Å
E) P1, 75.5 Å³ per formula unit, relative energy 102.3 kcal/mol; a = 5.453 Å, b = 5.489 Å, c = 8.706 Å, α = 90.3 °, β = 90.1 °, γ = 119.7 °
   Ag: 2 to 3 N at 2.18–2.81 Å, 2 C at 2.29–2.33 Å
   C: 1 C at 1.24 Å, 1 N at 1.35–1.37 Å, 1 Ag at 2.29–2.33 Å
   N: 1 to 2 N at 1.30–1.35 Å, 0 to 1 C at 1.35–1.37 Å, 0 to 1 Ag at 2.18–2.81 Å